## Na4Mn2C4SO16 polymorphs (computed, machine-learned potential, ±4 kcal/mol)

A) F222, 322.8 Å³ per formula unit, relative energy 18.7 kcal/mol; a = 13.353 Å, b = 13.535 Å, c = 14.288 Å
   Na: 6 O at 2.23–2.50 Å
   Mn: 6 O at 1.92–2.20 Å
   C: 3 O at 1.25–1.31 Å
   S: 4 O at 1.48 Å
   O: 0 to 1 C at 1.25–1.31 Å, 0 to 1 Mn at 1.92–2.20 Å, 1 to 3 Na at 2.23–2.50 Å, 0 to 1 S at 1.48 Å

B) P1, 320.2 Å³ per formula unit, relative energy 0.0 kcal/mol; a = 9.375 Å, b = 9.410 Å, c = 9.809 Å, α = 61.3 °, β = 61.6 °, γ = 89.5 °
   Na: 5 to 7 O at 2.18–2.99 Å
   Mn: 6 O at 1.90–2.27 Å
   C: 3 O at 1.25–1.31 Å
   S: 4 O at 1.46–1.49 Å
   O: 0 to 1 C at 1.25–1.31 Å, 0 to 1 Mn at 1.90–2.27 Å, 0 to 3 Na at 2.18–2.99 Å, 0 to 1 S at 1.46–1.49 Å

C) Fddd, 322.1 Å³ per formula unit, relative energy 9.7 kcal/mol; a = 13.359 Å, b = 13.784 Å, c = 13.996 Å
   Na: 6 O at 2.29–2.46 Å
   Mn: 6 O at 1.93–2.17 Å
   C: 3 O at 1.26–1.30 Å
   S: 4 O at 1.48 Å
   O: 0 to 1 C at 1.26–1.30 Å, 0 to 1 Mn at 1.93–2.17 Å, 1 to 2 Na at 2.29–2.46 Å, 0 to 1 S at 1.48 Å